Crystal structures (calculated, ±0.7 kcal/mol per atom)

### Li2CuCrO4
Space group I-4m2 (No. 119), 16 atoms in the conventional cell
Cell: a = 3.988 Å, c = 8.355 Å
Li ×2 at 0.5000 0.0000 0.2500
Li ×2 at 0.5000 0.5000 0.5000
Cr ×2 at 0.0000 0.0000 0.5000
Cu ×2 at 0.0000 0.5000 0.2500
O ×4 at 0.0000 0.5000 0.0139
O ×4 at 0.5000 0.5000 0.2313
Volume 66.4 Å³ per formula unit, formation energy -331 kcal/mol

### RbCr2FeO8
Space group Pnma (No. 62), 48 atoms in the conventional cell
Cell: a = 14.388 Å, b = 5.471 Å, c = 8.667 Å
Rb ×4 at 0.8712 0.7500 0.9533
Cr ×4 at 0.8416 0.2500 0.2406
Cr ×4 at 0.9339 0.2500 0.6839
Fe ×4 at 0.8414 0.7500 0.4944
O ×4 at 0.9629 0.2500 0.8631
O ×4 at 0.5487 0.7500 0.7173
O ×4 at 0.9736 0.7500 0.4277
O ×4 at 0.7090 0.7500 0.5658
O ×8 at 0.8087 0.4972 0.3384
O ×8 at 0.6302 0.5012 0.1497
Volume 170.6 Å³ per formula unit, formation energy -494 kcal/mol

### MnSe2
Space group Pa-3 (No. 205), 12 atoms in the conventional cell
Cell: a = 6.416 Å
Mn ×4 at 0.0000 0.0000 0.0000
Se ×8 at 0.3935 0.3935 0.3935
Volume 66.0 Å³ per formula unit, formation energy -48 kcal/mol

### CuCe3SiSe7
Space group P6_3 (No. 173), 24 atoms in the conventional cell
Cell: a = 10.588 Å, c = 6.005 Å
Ce ×6 at 0.8731 0.6438 0.2297
Cu ×2 at 0.0000 0.0000 0.2044
Si ×2 at 0.3333 0.6667 0.3164
Se ×6 at 0.4156 0.5223 0.4623
Se ×6 at 0.0904 0.2556 0.2174
Se ×2 at 0.3333 0.6667 0.9437
Volume 291.5 Å³ per formula unit, formation energy -459 kcal/mol